# Relaxed crystal structure (computed, from a machine-learned potential, ±0.03 eV/atom)

Li2Ni3BiO8
Space group P4_332 (No. 212), 56 atoms in the conventional cell
Cell: a = 8.334 Å
Li ×8 at 0.9997 0.9997 0.9997; neighbours 4 O at 1.98 Å
Ni ×12 at 0.1166 0.1334 0.6250; neighbours 6 O at 1.91–2.04 Å
Bi ×4 at 0.1250 0.8750 0.3750; neighbours 6 O at 2.10 Å
O ×24 at 0.0961 0.1257 0.3815; neighbours 2 Ni at 1.91–2.04 Å, 1 Li at 1.98 Å, 1 Bi at 2.10 Å
O ×8 at 0.1128 0.6128 0.8872; neighbours 3 Ni at 1.92 Å, 1 Li at 1.98 Å
Volume 144.7 Å³ per formula unit, formation energy −1.276 eV/atom